Relaxed crystal structures (computed, machine-learned potential, ±0.03 eV per atom)

Ba2BiSbO6
Space group P1 (No. 1), 10 atoms in the conventional cell
Cell: a = 4.099 Å, b = 4.132 Å, c = 12.105 Å, α = 99.63 °, β = 93.87 °, γ = 102.80 °
Ba ×1; neighbours 11 O at 2.63–3.41 Å
Ba ×1; neighbours 7 O at 2.52–2.72 Å
Bi ×1
Sb ×1; neighbours 3 O at 2.05–2.24 Å
O ×1; neighbours 1 O at 1.47 Å, 4 Ba at 2.52–2.71 Å
O ×1; neighbours 1 O at 1.47 Å, 4 Ba at 2.52–2.73 Å
O ×1; neighbours 1 O at 1.48 Å, 1 Sb at 2.07 Å, 1 Ba at 3.00 Å
O ×1; neighbours 1 O at 1.51 Å, 4 Ba at 2.63–2.78 Å
O ×1; neighbours 1 O at 1.51 Å, 1 Sb at 2.24 Å, 3 Ba at 2.70–2.80 Å
O ×1; neighbours 1 O at 1.48 Å, 1 Sb at 2.05 Å, 2 Ba at 2.70–3.41 Å
Volume 195.9 Å³ per formula unit, formation energy -12.99 eV per formula unit

Ba2BiSbO6
Space group C2/m (No. 12), 20 atoms in the conventional cell
Cell: a = 10.400 Å, b = 6.000 Å, c = 6.060 Å, β = 125.35 °
Ba ×4; neighbours 12 O at 2.72–3.35 Å
Bi ×2; neighbours 6 O at 2.30 Å
Sb ×2; neighbours 6 O at 1.99 Å
O ×8; neighbours 1 Sb at 1.99 Å, 1 Bi at 2.30 Å, 4 Ba at 2.82–3.22 Å
O ×4; neighbours 1 Sb at 1.99 Å, 1 Bi at 2.30 Å, 4 Ba at 2.72–3.35 Å
Volume 154.2 Å³ per formula unit, formation energy -22.86 eV per formula unit

Ba2BiSbO6
Space group Fm-3m (No. 225), 40 atoms in the conventional cell
Cell: a = 8.524 Å
Ba ×8; neighbours 12 O at 3.02 Å
Bi ×4; neighbours 6 O at 2.28 Å
Sb ×4; neighbours 6 O at 1.98 Å
O ×24; neighbours 1 Sb at 1.98 Å, 1 Bi at 2.28 Å, 4 Ba at 3.02 Å
Volume 154.8 Å³ per formula unit, formation energy -22.79 eV per formula unit

Ba4ScBiTi4O15
Space group Cm (No. 8), 50 atoms in the conventional cell
Cell: a = 5.669 Å, b = 28.261 Å, c = 4.067 Å, β = 90.03 °
Ba ×4; neighbours 12 O at 2.76–3.05 Å
Ba ×4; neighbours 12 O at 2.76–2.96 Å
Sc ×2; neighbours 6 O at 2.01–2.20 Å
Ti ×4; neighbours 6 O at 1.81–2.27 Å
Ti ×4; neighbours 6 O at 1.84–2.24 Å
Bi ×2; neighbours 5 O at 2.16–2.75 Å
O ×4; neighbours 2 Ti at 1.81–2.27 Å, 3 Ba at 2.79–2.86 Å
O ×2; neighbours 2 Sc at 2.03–2.12 Å, 1 Bi at 2.21 Å, 2 Ba at 2.87 Å
O ×4; neighbours 2 Ti at 1.84–2.24 Å, 4 Ba at 2.80–2.88 Å
O ×4; neighbours 2 Ti at 1.91–2.08 Å, 4 Ba at 2.76–2.96 Å
O ×4; neighbours 1 Ti at 1.90 Å, 1 Sc at 2.01 Å, 1 Bi at 2.75 Å, 2 Ba at 2.76–2.91 Å
O ×4; neighbours 1 Ti at 2.03 Å, 1 Bi at 2.16 Å, 1 Sc at 2.20 Å, 2 Ba at 2.82–3.05 Å
O ×4; neighbours 2 Ti at 1.92–2.07 Å, 4 Ba at 2.76–2.93 Å
O ×4; neighbours 2 Ti at 1.90–2.11 Å, 4 Ba at 2.77–2.92 Å
Volume 325.7 Å³ per formula unit, formation energy -81.53 eV per formula unit

Ba2SmBiO6
Space group Fm-3m (No. 225), 40 atoms in the conventional cell
Cell: a = 8.643 Å
Ba ×8; neighbours 12 O at 3.06 Å
Sm ×4; neighbours 6 O at 2.25 Å
Bi ×4; neighbours 6 O at 2.07 Å
O ×24; neighbours 1 Bi at 2.07 Å, 1 Sm at 2.25 Å, 4 Ba at 3.06 Å
Volume 161.4 Å³ per formula unit, formation energy -26.68 eV per formula unit

BaSrSmBiO6
Space group F-43m (No. 216), 40 atoms in the conventional cell
Cell: a = 8.595 Å
Ba ×4; neighbours 12 O at 3.04 Å
Sr ×4; neighbours 12 O at 3.04 Å
Sm ×4; neighbours 6 O at 2.23 Å
Bi ×4; neighbours 6 O at 2.06 Å
O ×24; neighbours 1 Bi at 2.06 Å, 1 Sm at 2.23 Å, 2 Sr at 3.04 Å, 2 Ba at 3.04 Å
Volume 158.8 Å³ per formula unit, formation energy -26.10 eV per formula unit

Ba2SrBi6Ta6O27
Space group Cm (No. 8), 84 atoms in the conventional cell
Cell: a = 12.469 Å, b = 24.914 Å, c = 3.952 Å, β = 108.06 °
Ba ×2; neighbours 12 O at 2.76–2.84 Å
Ba ×2; neighbours 12 O at 2.77–2.86 Å
Sr ×2; neighbours 12 O at 2.69–2.87 Å
Ta ×4; neighbours 6 O at 1.88–2.11 Å
Ta ×4; neighbours 6 O at 1.87–2.15 Å
Ta ×4; neighbours 6 O at 1.88–2.12 Å
Bi ×4; neighbours 5 O at 2.13–2.54 Å
Bi ×4; neighbours 5 O at 2.14–2.56 Å
Bi ×4; neighbours 5 O at 2.13–2.56 Å
O ×4; neighbours 2 Ta at 1.94–2.03 Å, 1 Sr at 2.76 Å, 1 Ba at 2.77 Å
O ×4; neighbours 2 Ta at 1.94–2.03 Å, 2 Ba at 2.77–2.82 Å
O ×4; neighbours 2 Ta at 1.94–2.04 Å, 1 Sr at 2.70 Å, 1 Ba at 2.81 Å
O ×4; neighbours 2 Ta at 1.93–2.02 Å, 2 Sr at 2.69–2.76 Å
O ×4; neighbours 2 Ta at 1.94–2.04 Å, 2 Ba at 2.78–2.81 Å
O ×4; neighbours 2 Ta at 1.94–2.04 Å, 2 Ba at 2.77–2.81 Å
O ×4; neighbours 4 Bi at 2.14–2.55 Å
O ×4; neighbours 4 Bi at 2.13–2.56 Å
O ×4; neighbours 4 Bi at 2.13–2.56 Å
O ×4; neighbours 1 Ta at 1.88 Å, 1 Bi at 2.30 Å
O ×4; neighbours 1 Ta at 1.87 Å, 1 Bi at 2.30 Å
O ×4; neighbours 1 Ta at 1.88 Å, 1 Bi at 2.28 Å
O ×2; neighbours 2 Ta at 2.11 Å, 2 Ba at 2.76–2.80 Å, 2 Sr at 2.77–2.87 Å
O ×2; neighbours 2 Ta at 2.15 Å, 4 Ba at 2.77–2.84 Å
O ×2; neighbours 2 Ta at 2.12 Å, 2 Sr at 2.73–2.77 Å, 2 Ba at 2.79–2.86 Å
Volume 583.6 Å³ per formula unit, formation energy -107.10 eV per formula unit

BaSrTbBiO6
Space group P4_2/nnm (No. 134), 40 atoms in the conventional cell
Cell: a = 8.523 Å, c = 8.428 Å
Ba ×4; neighbours 12 O at 2.77–3.26 Å
Sr ×2; neighbours 8 O at 2.75 Å
Sr ×2; neighbours 12 O at 2.52–3.25 Å
Tb ×4; neighbours 6 O at 2.24 Å
Bi ×4; neighbours 6 O at 2.08 Å
O ×16; neighbours 1 Bi at 2.08 Å, 1 Tb at 2.24 Å, 2 Sr at 2.75–3.25 Å, 2 Ba at 2.77–3.26 Å
O ×8; neighbours 1 Bi at 2.08 Å, 1 Tb at 2.24 Å, 1 Sr at 2.52 Å, 2 Ba at 3.05 Å
Volume 153.1 Å³ per formula unit, formation energy -26.88 eV per formula unit

* * *

Relaxed crystal structure (±0.03 eV/atom)

### BaSrBiVO6
Space group P1 (No. 1), 10 atoms in the conventional cell
Cell: a = 5.591 Å, b = 6.049 Å, c = 6.184 Å, α = 61.03 °, β = 89.77 °, γ = 62.54 °
Ba ×1 at 0.7387 0.5210 0.2179; neighbours 12 O at 2.67–3.60 Å
Sr ×1 at 0.1836 0.6249 0.6511; neighbours 7 O at 2.49–2.95 Å
V ×1 at 0.4729 0.0515 0.4804; neighbours 6 O at 1.70–2.60 Å
Bi ×1 at 0.9814 0.0386 0.9363; neighbours 5 O at 2.04–2.71 Å
O ×1 at 0.7194 0.0349 0.3065; neighbours 1 V at 1.74 Å, 1 Sr at 2.53 Å, 1 Bi at 2.71 Å, 2 Ba at 2.77–3.36 Å
O ×1 at 0.3196 0.8943 0.7798; neighbours 1 V at 2.03 Å, 1 Bi at 2.13 Å, 1 Sr at 2.50 Å, 2 Ba at 2.68–3.60 Å
O ×1 at 0.7811 0.9023 0.7787; neighbours 1 V at 2.04 Å, 1 Bi at 2.13 Å, 1 Sr at 2.51 Å, 2 Ba at 2.68–3.56 Å
O ×1 at 0.2493 0.0306 0.3065; neighbours 1 V at 1.74 Å, 1 Sr at 2.54 Å, 1 Bi at 2.71 Å, 2 Ba at 2.81–3.34 Å
O ×1 at 0.2889 0.4172 0.3766; neighbours 1 V at 1.70 Å, 1 Sr at 2.49 Å, 2 Ba at 2.91 Å
O ×1 at 0.7652 0.4846 0.6663; neighbours 1 Bi at 2.04 Å, 1 V at 2.60 Å, 2 Ba at 2.67–3.52 Å, 2 Sr at 2.82–2.95 Å
Volume 155.7 Å³ per formula unit, formation energy -2.477 eV/atom